Polymorphs of CaGd2O4 (calculated, ±5 kJ/mol)

1) Fd-3m, 114.4 Å³ per formula unit, energy above the lowest 9.7 kJ/mol
   Ca: 4 O at 2.31 Å
   Gd: 6 O at 2.32 Å
   O: 1 Ca at 2.31 Å, 3 Gd at 2.32 Å
2) Pnma, 97.8 Å³ per formula unit, energy above the lowest 0.0 kJ/mol
   Ca: 8 O at 2.42–3.04 Å
   Gd: 6 O at 2.19–2.42 Å
   Gd: 7 O at 2.28–2.78 Å
   O: 3 Gd at 2.19–2.28 Å, 2 Ca at 2.42–3.04 Å
   O: 3 Gd at 2.31–2.36 Å, 2 Ca at 2.54 Å
   O: 4 Gd at 2.42–2.78 Å, 2 Ca at 2.58 Å
   O: 3 Gd at 2.22–2.35 Å, 2 Ca at 2.54 Å
3) Cmcm, 101.7 Å³ per formula unit, energy above the lowest 14.5 kJ/mol
   Ca: 8 O at 2.30–3.01 Å
   Gd: 6 O at 2.23–2.37 Å
   O: 4 Gd at 2.37 Å, 2 Ca at 3.01 Å
   O: 3 Gd at 2.30–2.36 Å, 2 Ca at 2.59 Å
   O: 2 Gd at 2.23 Å, 2 Ca at 2.30 Å


Polymorphs of CdGdTiSbO7 (±7 kJ/mol)

a) P4_122, 132.4 Å³ per formula unit, energy above the lowest 0.0 kJ/mol; a = 7.201 Å, c = 10.216 Å
   Gd: 8 O at 2.24–2.57 Å
   Ti: 6 O at 1.92–1.97 Å
   Cd: 6 O at 2.17–2.61 Å
   Sb: 6 O at 1.95–1.98 Å
   O: 0 to 2 Cd at 2.17–2.61 Å, 0 to 2 Gd at 2.24–2.57 Å, 0 to 2 Sb at 1.95–1.98 Å, 0 to 2 Ti at 1.92–1.97 Å
b) Imma, 132.3 Å³ per formula unit, energy above the lowest 0.9 kJ/mol; a = 7.116 Å, b = 7.336 Å, c = 10.141 Å
   Gd: 8 O at 2.24–2.56 Å
   Ti: 6 O at 1.93–1.95 Å
   Cd: 8 O at 2.17–2.61 Å
   Sb: 6 O at 1.95–1.99 Å
   O: 0 to 2 Ti at 1.93–1.95 Å, 0 to 2 Gd at 2.24–2.56 Å, 0 to 2 Sb at 1.95–1.99 Å, 0 to 2 Cd at 2.17–2.61 Å


Crystal structures (±0.05 eV/atom)

### MgGd2Cd
Space group Fm-3m (No. 225), 16 atoms in the conventional cell
Cell: a = 7.521 Å
Gd ×8 at 0.7500 0.7500 0.2500; neighbours 4 Cd at 3.26 Å, 4 Mg at 3.26 Å, 6 Gd at 3.76 Å
Mg ×4 at 0.5000 0.0000 0.5000; neighbours 8 Gd at 3.26 Å
Cd ×4 at 0.0000 0.0000 0.5000; neighbours 8 Gd at 3.26 Å
Volume 106.4 Å³ per formula unit, formation energy -0.228 eV/atom

### MgGdCd2
Space group Fm-3m (No. 225), 16 atoms in the conventional cell
Cell: a = 7.157 Å
Gd ×4 at 0.5000 0.5000 0.5000; neighbours 8 Cd at 3.10 Å, 6 Mg at 3.58 Å
Mg ×4 at 0.0000 0.0000 0.0000; neighbours 8 Cd at 3.10 Å, 6 Gd at 3.58 Å
Cd ×8 at 0.7500 0.7500 0.2500; neighbours 4 Mg at 3.10 Å, 4 Gd at 3.10 Å, 6 Cd at 3.58 Å
Volume 91.6 Å³ per formula unit, formation energy -0.319 eV/atom